Crystal structures (computed, from a machine-learned potential, ±0.07 eV per atom)

### CoN4O12
Space group P-1 (No. 2), 68 atoms in the conventional cell
Cell: a = 7.312 Å, b = 11.053 Å, c = 11.172 Å, α = 99.45 °, β = 104.37 °, γ = 94.75 °
Co ×2 at 0.9429 0.2623 0.1840
Co ×2 at 0.4918 0.7528 0.2938
N ×2 at 0.9513 0.1068 0.3560
N ×2 at 0.8333 0.6700 0.3813
N ×2 at 0.0275 0.1919 0.9975
N ×2 at 0.5650 0.2992 0.1408
N ×2 at 0.8208 0.5923 0.6725
N ×2 at 0.4542 0.9253 0.1803
N ×2 at 0.6187 0.4089 0.8859
N ×2 at 0.5075 0.8472 0.5051
O ×2 at 0.0148 0.3063 0.0400
O ×2 at 0.9845 0.1236 0.0739
O ×2 at 0.0610 0.0550 0.3089
O ×2 at 0.8454 0.1878 0.2880
O ×2 at 0.9082 0.1007 0.4516
O ×2 at 0.8779 0.7326 0.3115
O ×2 at 0.9359 0.6221 0.4575
O ×2 at 0.0710 0.1548 0.9054
O ×2 at 0.6207 0.3793 0.2347
O ×2 at 0.9927 0.5727 0.7285
O ×2 at 0.6943 0.2514 0.0847
O ×2 at 0.6188 0.8958 0.2218
O ×2 at 0.4174 0.0046 0.1217
O ×2 at 0.6318 0.8804 0.4500
O ×2 at 0.8015 0.7072 0.7071
O ×2 at 0.6457 0.6488 0.3777
O ×2 at 0.6964 0.3811 0.7933
O ×2 at 0.6874 0.4883 0.9745
O ×2 at 0.4024 0.2571 0.0863
O ×2 at 0.5358 0.6626 0.1343
O ×2 at 0.7034 0.5169 0.6026
O ×2 at 0.6265 0.2331 0.5735
O ×2 at 0.3247 0.8568 0.2102
O ×2 at 0.5099 0.8831 0.6112
Volume 213.9 Å³ per formula unit, formation energy -3.88 eV per formula unit

### SrPrVO4
Space group I4mm (No. 107), 14 atoms in the conventional cell
Cell: a = 3.836 Å, c = 12.420 Å
Sr ×2 at 0.5000 0.5000 0.1433
Pr ×2 at 0.0000 0.0000 0.3575
V ×2 at 0.0000 0.0000 0.0015
O ×4 at 0.0000 0.5000 0.4942
O ×2 at 0.5000 0.5000 0.3348
O ×2 at 0.0000 0.0000 0.1746
Volume 91.4 Å³ per formula unit, formation energy -22.49 eV per formula unit
Same arrangement of atoms: SrPrMnO4, SrLaFeO4, CaCoNdO4, SrLaAlO4

### Pa3H
Space group Pm-3m (No. 221), 4 atoms in the conventional cell
Cell: a = 4.354 Å
Pa ×3 at 0.0000 0.5000 0.5000
H ×1 at 0.0000 0.0000 0.0000
Volume 82.5 Å³ per formula unit, formation energy 2.52 eV per formula unit
Same arrangement of atoms: ZnGe3, SnGe3, Hf3Se

### BSi3
Space group C2 (No. 5), 8 atoms in the conventional cell
Cell: a = 4.764 Å, b = 5.415 Å, c = 4.885 Å, β = 98.94 °
Si ×4 at 0.7513 0.9815 0.2953
Si ×2 at 0.0000 0.7703 0.0000
B ×2 at 0.0000 0.2680 0.5000
Volume 62.3 Å³ per formula unit, formation energy 1.04 eV per formula unit

### Er2Ni2Al
Space group Immm (No. 71), 10 atoms in the conventional cell
Cell: a = 4.138 Å, b = 5.335 Å, c = 8.229 Å
Er ×4 at 0.5000 0.5000 0.7019
Al ×2 at 0.5000 0.0000 0.5000
Ni ×4 at 0.0000 0.2654 0.5000
Volume 90.8 Å³ per formula unit, formation energy -2.83 eV per formula unit

### AgMn3H2As3O12
Space group C2/c (No. 15), 84 atoms in the conventional cell
Cell: a = 12.344 Å, b = 12.638 Å, c = 6.879 Å, β = 113.48 °
Mn ×4 at 0.5000 0.2121 0.7500
Mn ×8 at 0.2005 0.8416 0.6124
Ag ×4 at 0.5000 0.4987 0.2500
As ×4 at 0.5000 0.8157 0.7500
As ×8 at 0.7785 0.1172 0.8854
H ×8 at 0.3891 0.9794 0.7047
O ×8 at 0.5341 0.2548 0.4699
O ×8 at 0.3863 0.8982 0.7322
O ×8 at 0.6521 0.3228 0.8779
O ×8 at 0.3646 0.0915 0.6653
O ×8 at 0.7892 0.1902 0.6893
O ×8 at 0.1504 0.0011 0.6002
Volume 246.1 Å³ per formula unit, formation energy -34.19 eV per formula unit

Crystal structure (±0.03 eV/atom)

### CsN3S2O4
Space group P2_1/c (No. 14), 40 atoms in the conventional cell
Cell: a = 8.996 Å, b = 10.282 Å, c = 8.063 Å, β = 109.49 °
Cs ×4; neighbours 8 O at 3.10–3.81 Å, 7 N at 3.31–3.95 Å
S ×4; neighbours 2 O at 1.45 Å
S ×4; neighbours 2 O at 1.45 Å
N ×4; neighbours 2 N at 1.15–1.21 Å, 3 Cs at 3.87–3.95 Å
N ×4; neighbours 1 N at 1.15 Å, 3 Cs at 3.32–3.46 Å
N ×4; neighbours 1 N at 1.21 Å, 1 Cs at 3.31 Å
O ×4; neighbours 1 S at 1.45 Å, 2 Cs at 3.13–3.31 Å
O ×4; neighbours 1 S at 1.45 Å, 2 Cs at 3.20–3.28 Å
O ×4; neighbours 1 S at 1.45 Å, 2 Cs at 3.10–3.81 Å
O ×4; neighbours 1 S at 1.45 Å, 2 Cs at 3.14–3.39 Å
Volume 175.8 Å³ per formula unit, formation energy -0.758 eV/atom